## Relaxed crystal structures (calculated, ±1.2 kcal/mol per atom)

BaFe2Al9
Space group P6/mmm (No. 191), 12 atoms in the conventional cell
Cell: a = 7.962 Å, c = 3.948 Å
Ba ×1 at 0.0000 0.0000 0.0000; neighbours 18 Al at 3.58–3.98 Å, 2 Ba at 3.95 Å
Al ×3 at 0.5000 0.0000 0.0000; neighbours 2 Fe at 2.30 Å, 8 Al at 2.84 Å, 2 Ba at 3.98 Å
Al ×6 at 0.2162 0.4324 0.5000; neighbours 2 Fe at 2.55 Å, 8 Al at 2.80–2.98 Å, 2 Ba at 3.58 Å
Fe ×2 at 0.6667 0.3333 0.0000; neighbours 9 Al at 2.30–2.55 Å
Volume 216.8 Å³ per formula unit, formation energy -84 kcal/mol

TlBa2AlFe2O7
Space group P1 (No. 1), 13 atoms in the conventional cell
Cell: a = 3.871 Å, b = 3.909 Å, c = 12.454 Å, α = 86.77 °, β = 86.82 °, γ = 88.10 °
Ba ×1 at 0.5340 0.5487 0.8058; neighbours 9 O at 2.57–3.45 Å
Ba ×1 at 0.4663 0.4831 0.1935; neighbours 9 O at 2.57–3.42 Å
Al ×1 at 0.5011 0.5250 0.5001; neighbours 4 O at 1.84 Å
Tl ×1 at 0.9994 0.9478 0.9996; neighbours 4 O at 2.35–2.76 Å
Fe ×1 at 0.0737 0.0959 0.6318; neighbours 5 O at 1.84–2.08 Å
Fe ×1 at 0.9292 0.9528 0.3684; neighbours 5 O at 1.84–2.07 Å
O ×1 at 0.0430 0.0676 0.7798; neighbours 1 Fe at 1.84 Å, 4 Ba at 2.70–2.87 Å, 1 Tl at 2.75 Å
O ×1 at 0.1317 0.6165 0.5948; neighbours 1 Al at 1.84 Å, 2 Fe at 1.96–2.08 Å, 2 Ba at 3.12–3.41 Å
O ×1 at 0.5907 0.1612 0.5952; neighbours 1 Al at 1.84 Å, 2 Fe at 1.95–2.05 Å, 2 Ba at 3.10–3.45 Å
O ×1 at 0.4117 0.8929 0.4063; neighbours 1 Al at 1.84 Å, 2 Fe at 1.96–2.05 Å, 2 Ba at 3.17–3.42 Å
O ×1 at 0.4885 0.2873 0.9995; neighbours 2 Tl at 2.35 Å, 2 Ba at 2.57 Å
O ×1 at 0.8689 0.4338 0.4049; neighbours 1 Al at 1.84 Å, 2 Fe at 1.96–2.07 Å, 2 Ba at 3.13–3.41 Å
O ×1 at 0.9618 0.9873 0.2204; neighbours 1 Fe at 1.84 Å, 4 Ba at 2.70–2.84 Å, 1 Tl at 2.76 Å
Volume 187.8 Å³ per formula unit, formation energy -650 kcal/mol

* * *

## Relaxed crystal structures (±0.05 eV/atom)

### Ba3Al3Ga2
Space group P6_3/mmc (No. 194), 16 atoms in the conventional cell
Cell: a = 5.913 Å, c = 14.599 Å
Ba ×4 at 0.3333 0.6667 0.8763
Ba ×2 at 0.0000 0.0000 0.0000
Al ×6 at 0.8414 0.6828 0.7500
Ga ×4 at 0.6667 0.3333 0.8892
Volume 221.0 Å³ per formula unit, formation energy -0.422 eV/atom

---

### Ba2AlGa3
Space group Cm (No. 8), 12 atoms in the conventional cell
Cell: a = 11.201 Å, b = 4.861 Å, c = 7.721 Å, β = 133.28 °
Ba ×2 at 0.7493 0.0000 0.1883
Ba ×2 at 0.2513 0.0000 0.8115
Al ×2 at 0.0775 0.5000 0.4184
Ga ×2 at 0.9243 0.5000 0.5822
Ga ×2 at 0.0750 0.0000 0.2351
Ga ×2 at 0.9231 0.0000 0.7645
Volume 153.0 Å³ per formula unit, formation energy -0.495 eV/atom

---

### BaAl2Ga2
Space group I4/mmm (No. 139), 10 atoms in the conventional cell
Cell: a = 4.482 Å, c = 11.035 Å
Ba ×2 at 0.0000 0.0000 0.0000
Al ×4 at 0.5000 0.0000 0.7500
Ga ×4 at 0.5000 0.5000 0.8817
Volume 110.8 Å³ per formula unit, formation energy -0.449 eV/atom

---

### BaAlGaO4
Space group C2 (No. 5), 28 atoms in the conventional cell
Cell: a = 9.136 Å, b = 5.236 Å, c = 8.871 Å, β = 91.89 °
Ba ×4 at 0.9912 0.0129 0.7606
Al ×4 at 0.6669 0.0352 0.9451
Ga ×4 at 0.8344 0.4823 0.4450
O ×4 at 0.8338 0.5964 0.2494
O ×2 at 0.0000 0.2994 0.5000
O ×4 at 0.6797 0.2588 0.4336
O ×2 at 0.0000 0.6623 0.0000
O ×4 at 0.8180 0.2062 0.0199
Volume 106.0 Å³ per formula unit, formation energy -3.028 eV/atom

---

### BaAl2Ge2
Space group I4/mmm (No. 139), 10 atoms in the conventional cell
Cell: a = 4.138 Å, c = 13.573 Å
Ba ×2 at 0.0000 0.0000 0.0000
Al ×4 at 0.5000 0.0000 0.7500
Ge ×4 at 0.0000 0.0000 0.6356
Volume 116.2 Å³ per formula unit, formation energy -0.467 eV/atom

---

### Ba10Al3Ge7
Space group P6_3/mcm (No. 193), 40 atoms in the conventional cell
Cell: a = 9.733 Å, c = 16.387 Å
Ba ×12 at 0.2623 0.0000 0.1019
Ba ×4 at 0.6667 0.3333 0.0000
Ba ×4 at 0.6667 0.3333 0.2500
Al ×6 at 0.2689 0.2689 0.2500
Ge ×12 at 0.6073 0.6073 0.6165
Ge ×2 at 0.0000 0.0000 0.7500
Volume 672.2 Å³ per formula unit, formation energy -0.593 eV/atom